# Crystal structure (computed, ±0.05 eV per atom)

### Ti4CuAg
Space group P4/mmm (No. 123), 6 atoms in the conventional cell
Cell: a = 2.947 Å, c = 11.219 Å
Ti ×2 at 0.0000 0.0000 0.1791
Ti ×2 at 0.5000 0.5000 0.6529
Cu ×1 at 0.0000 0.0000 0.5000
Ag ×1 at 0.5000 0.5000 0.0000
Volume 97.5 Å³ per formula unit, formation energy -0.41 eV per formula unit


# Crystal structures (±0.05 eV/atom)

YbCu4Ag
Space group F-43m (No. 216), 24 atoms in the conventional cell
Cell: a = 7.088 Å
Yb ×4 at 0.7500 0.7500 0.2500; neighbours 12 Cu at 2.94 Å, 4 Ag at 3.07 Å
Cu ×16 at 0.6257 0.1257 0.1257; neighbours 6 Cu at 2.49–2.52 Å, 3 Ag at 2.94 Å, 3 Yb at 2.94 Å
Ag ×4 at 0.0000 0.0000 0.0000; neighbours 12 Cu at 2.94 Å, 4 Yb at 3.07 Å
Volume 89.0 Å³ per formula unit, formation energy -0.146 eV/atom
Same arrangement of atoms: HoPdCu4, DyErMn4, Be4NiGe, DyUAl4

ZrCu2Ag
Space group Amm2 (No. 38), 8 atoms in the conventional cell
Cell: a = 4.238 Å, b = 2.887 Å, c = 10.249 Å
Zr ×2 at 0.0000 0.0000 0.9194; neighbours 7 Cu at 2.73–2.80 Å, 4 Zr at 2.89–4.24 Å, 4 Ag at 3.07 Å
Cu ×2 at 0.5000 0.5000 0.8109; neighbours 4 Cu at 2.48–2.89 Å, 3 Ag at 2.74–2.80 Å, 4 Zr at 2.79 Å
Cu ×2 at 0.0000 0.5000 0.6858; neighbours 4 Cu at 2.48–2.89 Å, 3 Zr at 2.73–2.80 Å, 4 Ag at 2.77 Å
Ag ×2 at 0.5000 0.0000 0.5841; neighbours 7 Cu at 2.74–2.80 Å, 2 Ag at 2.89 Å, 4 Zr at 3.07 Å
Volume 62.7 Å³ per formula unit, formation energy 0.046 eV/atom

DyAg2
Space group I4/mmm (No. 139), 6 atoms in the conventional cell
Cell: a = 3.670 Å, c = 9.217 Å
Dy ×2 at 0.0000 0.0000 0.0000; neighbours 10 Ag at 3.02–3.04 Å, 4 Dy at 3.67 Å
Ag ×4 at 0.5000 0.5000 0.1725; neighbours 5 Ag at 2.96–3.18 Å, 5 Dy at 3.02–3.04 Å
Volume 62.1 Å³ per formula unit, formation energy -0.278 eV/atom
Same arrangement of atoms: ScAu2, ZrAu2, LuAu2, HoAu2

DyErAg2
Space group Fm-3m (No. 225), 16 atoms in the conventional cell
Cell: a = 7.156 Å
Dy ×4 at 0.5000 0.0000 0.5000; neighbours 8 Ag at 3.10 Å, 6 Er at 3.58 Å
Er ×4 at 0.5000 0.5000 0.5000; neighbours 8 Ag at 3.10 Å, 6 Dy at 3.58 Å
Ag ×8 at 0.2500 0.7500 0.7500; neighbours 4 Dy at 3.10 Å, 4 Er at 3.10 Å, 6 Ag at 3.58 Å
Volume 91.6 Å³ per formula unit, formation energy -0.292 eV/atom
Same arrangement of atoms: Mg2PtZn, MnTcGa2, MgZrPd2, VMoRe2

DyAgGa
Space group C2/m (No. 12), 12 atoms in the conventional cell
Cell: a = 10.377 Å, b = 4.502 Å, c = 7.086 Å, β = 131.85 °
Dy ×4 at 0.0356 0.5000 0.2908; neighbours 6 Ag at 3.07–3.27 Å, 6 Ga at 3.12–3.22 Å, 6 Dy at 3.50–4.50 Å
Ga ×4 at 0.3404 0.5000 0.8817; neighbours 1 Ga at 2.52 Å, 3 Ag at 2.60–2.89 Å, 6 Dy at 3.12–3.22 Å
Ag ×4 at 0.1726 0.0000 0.7234; neighbours 3 Ga at 2.60–2.89 Å, 1 Ag at 2.78 Å, 6 Dy at 3.07–3.27 Å
Volume 61.7 Å³ per formula unit, formation energy -0.529 eV/atom

Dy2AgGa
Space group Fm-3m (No. 225), 16 atoms in the conventional cell
Cell: a = 7.142 Å
Dy ×8 at 0.7500 0.7500 0.2500; neighbours 4 Ag at 3.09 Å, 4 Ga at 3.09 Å, 6 Dy at 3.57 Å
Ga ×4 at 0.0000 0.0000 0.5000; neighbours 8 Dy at 3.09 Å
Ag ×4 at 0.0000 0.0000 0.0000; neighbours 8 Dy at 3.09 Å
Volume 91.1 Å³ per formula unit, formation energy -0.495 eV/atom
Same arrangement of atoms: Ho2ZnTl, Y2AgCd, Sr2AgCd, Ca2AuHg

DyAgGe
Space group P-62m (No. 189), 9 atoms in the conventional cell
Cell: a = 7.075 Å, c = 4.182 Å
Dy ×3 at 0.0000 0.5836 0.5000; neighbours 5 Ge at 2.95–2.98 Å, 6 Ag at 3.16–3.31 Å, 6 Dy at 3.68–4.18 Å
Ag ×3 at 0.7504 0.7504 0.0000; neighbours 4 Ge at 2.70–2.74 Å, 2 Ag at 3.06 Å, 6 Dy at 3.16–3.31 Å
Ge ×1 at 0.0000 0.0000 0.5000; neighbours 6 Ag at 2.74 Å, 3 Dy at 2.95 Å
Ge ×2 at 0.6667 0.3333 0.0000; neighbours 3 Ag at 2.70 Å, 6 Dy at 2.98 Å
Volume 60.4 Å³ per formula unit, formation energy -0.714 eV/atom
Same arrangement of atoms: VFeAs, MnRhGe, MgNdTl, NdIrSn

DyAgHg2
Space group Fm-3m (No. 225), 16 atoms in the conventional cell
Cell: a = 6.953 Å
Dy ×4 at 0.5000 0.5000 0.5000; neighbours 8 Hg at 3.01 Å, 6 Ag at 3.48 Å
Ag ×4 at 0.0000 0.0000 0.0000; neighbours 8 Hg at 3.01 Å, 6 Dy at 3.48 Å
Hg ×8 at 0.2500 0.2500 0.7500; neighbours 4 Dy at 3.01 Å, 4 Ag at 3.01 Å
Volume 84.1 Å³ per formula unit, formation energy -0.466 eV/atom
Same arrangement of atoms: SmGdIn2, PmNdHg2, TbHoIn2, Li2EuIn